Relaxed crystal structures (calculated, ±0.07 eV/atom)

### Th3Sb4
Space group I-43d (No. 220), 28 atoms in the conventional cell
Cell: a = 9.338 Å
Th ×12 at 0.0000 0.7500 0.1250; neighbours 8 Sb at 3.20–3.27 Å, 8 Th at 4.37 Å
Sb ×16 at 0.8299 0.8299 0.8299; neighbours 6 Th at 3.20–3.27 Å
Volume 203.5 Å³ per formula unit, formation energy -1.129 eV/atom
Same arrangement of atoms: Sm3Te4, Nd3Te4, Pa3Sb4, La3Te4

### TiSb2
Space group I4/mcm (No. 140), 12 atoms in the conventional cell
Cell: a = 6.632 Å, c = 5.779 Å
Ti ×4 at 0.0000 0.0000 0.7500; neighbours 2 Ti at 2.89 Å, 8 Sb at 2.90 Å
Sb ×8 at 0.8482 0.6518 0.5000; neighbours 1 Sb at 2.85 Å, 4 Ti at 2.90 Å
Volume 63.5 Å³ per formula unit, formation energy -0.482 eV/atom
Same arrangement of atoms: FeGe2, CuAs2

### Ti5Sb3
Space group Pnma (No. 62), 32 atoms in the conventional cell
Cell: a = 10.129 Å, b = 8.327 Å, c = 7.146 Å
Ti ×8 at 0.5541 0.4410 0.2966; neighbours 5 Sb at 2.72–2.92 Å, 9 Ti at 2.83–3.91 Å
Ti ×4 at 0.7364 0.2500 0.6850; neighbours 6 Sb at 2.73–2.91 Å, 10 Ti at 2.95–3.91 Å
Ti ×4 at 0.5048 0.2500 0.9764; neighbours 5 Sb at 2.78–2.80 Å, 8 Ti at 2.83–3.36 Å
Ti ×4 at 0.7834 0.2500 0.1737; neighbours 5 Sb at 2.70–2.94 Å, 8 Ti at 2.95–3.68 Å
Sb ×8 at 0.8216 0.0089 0.4361; neighbours 9 Ti at 2.77–2.94 Å
Sb ×4 at 0.9754 0.2500 0.9110; neighbours 8 Ti at 2.70–2.91 Å
Volume 150.7 Å³ per formula unit, formation energy -0.605 eV/atom